Relaxed crystal structures (calculated, ±1.2 kcal/mol per atom)

### Hf3Tl
Space group I4/mmm (No. 139), 8 atoms in the conventional cell
Cell: a = 4.307 Å, c = 9.402 Å
Hf ×4 at 0.5000 0.0000 0.7500; neighbours 12 Hf at 3.05–4.31 Å, 4 Tl at 3.19 Å
Hf ×2 at 0.0000 0.0000 0.5000; neighbours 4 Tl at 3.05 Å, 12 Hf at 3.19–4.31 Å
Tl ×2 at 0.0000 0.0000 0.0000; neighbours 12 Hf at 3.05–3.19 Å
Volume 87.2 Å³ per formula unit, formation energy -10 kcal/mol
Same arrangement of atoms: Hf3Ge

---

### HgCNCl3
Space group P1 (No. 1), 18 atoms in the conventional cell
Cell: a = 7.270 Å, b = 7.288 Å, c = 10.040 Å, α = 90.33 °, β = 90.00 °, γ = 119.90 °
Hg ×1 at 0.0081 0.5614 0.5698; neighbours 4 Cl at 2.29–3.21 Å, 1 N at 2.61 Å
Hg ×1 at 0.4377 0.4473 0.2377; neighbours 4 Cl at 2.29–3.22 Å, 1 N at 2.61 Å
Hg ×1 at 0.5537 0.9908 0.9045; neighbours 4 Cl at 2.29–3.23 Å, 1 N at 2.61 Å
C ×1 at 0.0531 0.9141 0.1511; neighbours 1 N at 1.16 Å, 1 Cl at 1.62 Å
C ×1 at 0.0880 0.1399 0.8190; neighbours 1 N at 1.16 Å, 1 Cl at 1.62 Å
C ×1 at 0.8589 0.9466 0.4859; neighbours 1 N at 1.16 Å, 1 Cl at 1.62 Å
N ×1 at 0.1078 0.0683 0.2121; neighbours 1 C at 1.16 Å, 1 Hg at 2.61 Å
N ×1 at 0.9339 0.0414 0.8794; neighbours 1 C at 1.16 Å, 1 Hg at 2.61 Å
N ×1 at 0.9574 0.8905 0.5463; neighbours 1 C at 1.16 Å, 1 Hg at 2.61 Å
Cl ×1 at 0.8382 0.4493 0.7700; neighbours 2 Hg at 2.29–3.23 Å
Cl ×1 at 0.5467 0.3859 0.4384; neighbours 2 Hg at 2.29–3.21 Å
Cl ×1 at 0.6155 0.1640 0.1048; neighbours 2 Hg at 2.29–3.22 Å
Cl ×1 at 0.9757 0.6996 0.0651; neighbours 1 C at 1.62 Å
Cl ×1 at 0.3025 0.2755 0.7338; neighbours 1 C at 1.62 Å
Cl ×1 at 0.7229 0.0259 0.4009; neighbours 1 C at 1.62 Å
Cl ×1 at 0.1664 0.6151 0.3653; neighbours 2 Hg at 2.29–3.07 Å
Cl ×1 at 0.3876 0.5546 0.0335; neighbours 2 Hg at 2.29–3.08 Å
Cl ×1 at 0.4461 0.8298 0.7002; neighbours 2 Hg at 2.29–3.07 Å
Volume 153.7 Å³ per formula unit, formation energy -27 kcal/mol

---

### MgAl
Space group Pmma (No. 51), 4 atoms in the conventional cell
Cell: a = 4.906 Å, b = 2.988 Å, c = 5.194 Å
Mg ×2 at 0.2500 0.5000 0.6695; neighbours 8 Al at 2.95–3.04 Å, 4 Mg at 2.99–3.02 Å
Al ×2 at 0.7500 0.0000 0.8404; neighbours 8 Mg at 2.95–3.04 Å, 4 Al at 2.96–2.99 Å
Volume 38.1 Å³ per formula unit, formation energy 0 kcal/mol

---

Relaxed crystal structure (±0.7 kcal/mol per atom)

HfV2O7
Space group Pa-3 (No. 205), 40 atoms in the conventional cell
Cell: a = 8.863 Å
Hf ×4 at 0.0000 0.5000 0.5000
V ×8 at 0.3850 0.1150 0.8850
O ×4 at 0.5000 0.0000 0.0000
O ×24 at 0.9366 0.2031 0.0942
Volume 174.1 Å³ per formula unit, formation energy -638 kcal/mol
Same arrangement of atoms: TiP2O7, MnP2O7

---

Crystal structures of Mg6HfVO8 (±2 kcal/mol)

1) Amm2, 154.8 Å³ per formula unit, relative energy 0.0 kcal/mol; a = 8.565 Å, b = 6.052 Å, c = 5.974 Å
   Hf: 6 O at 2.14–2.22 Å
   Mg: 6 O at 2.07–2.20 Å
   V: 6 O at 2.12–2.23 Å
   O: 2 to 6 Mg at 2.07–2.20 Å, 0 to 2 V at 2.12–2.23 Å, 0 to 2 Hf at 2.14–2.22 Å

2) P4/mmm, 158.8 Å³ per formula unit, relative energy 26.8 kcal/mol; a = 4.291 Å, c = 8.627 Å
   Hf: 6 O at 2.15–2.22 Å
   Mg: 6 O at 2.09–2.22 Å
   V: 6 O at 2.09–2.15 Å
   O: 0 to 2 V at 2.09–2.15 Å, 4 to 6 Mg at 2.09–2.22 Å, 0 to 2 Hf at 2.15–2.22 Å

---

Crystal structures of Mg14HfV

a) P-6m2, 349.1 Å³ per formula unit, relative energy 7.4 kcal/mol; a = 6.338 Å, c = 10.034 Å
   Hf: 12 Mg at 3.10–3.17 Å
   Mg: 10 to 12 Mg at 3.07–3.27 Å, 0 to 2 V at 3.04–3.17 Å, 0 to 2 Hf at 3.10–3.17 Å
   V: 12 Mg at 3.04–3.17 Å

b) Amm2, 349.2 Å³ per formula unit, relative energy 0.0 kcal/mol; a = 10.145 Å, b = 6.217 Å, c = 11.073 Å
   Hf: 10 Mg at 3.07–3.19 Å, 2 V at 3.11 Å
   Mg: 8 to 12 Mg at 3.05–3.25 Å, 0 to 2 V at 3.00–3.22 Å, 0 to 2 Hf at 3.07–3.19 Å
   V: 10 Mg at 3.00–3.22 Å, 2 Hf at 3.11 Å

---

Crystal structures of Mg14HfWO16 (±5 kcal/mol)

a) P4/mmm, 308.3 Å³ per formula unit, relative energy 8.8 kcal/mol; a = 8.527 Å, c = 4.240 Å
   Hf: 6 O at 2.12–2.16 Å
   Mg: 6 O at 1.98–2.21 Å
   W: 6 O at 2.12–2.29 Å
   O: 4 to 6 Mg at 1.98–2.21 Å, 0 to 2 W at 2.12–2.29 Å, 0 to 2 Hf at 2.12–2.16 Å

b) Pmmm, 308.5 Å³ per formula unit, relative energy 0.0 kcal/mol; a = 4.256 Å, b = 8.500 Å, c = 8.527 Å
   Hf: 6 O at 2.04–2.21 Å
   Mg: 6 O at 1.98–2.22 Å
   W: 6 O at 2.13–2.29 Å
   O: 4 to 6 Mg at 1.98–2.22 Å, 0 to 2 W at 2.13–2.29 Å, 0 to 2 Hf at 2.04–2.21 Å

---

Crystal structures of HfWSi (±1.9 kJ/mol)

A) Pnma, 49.0 Å³ per formula unit, energy above the lowest 0.0 kJ/mol; a = 6.862 Å, b = 3.510 Å, c = 8.130 Å
   Hf (0.041, 0.750, 0.167): 5 Si at 2.70–2.90 Å, 6 W at 2.97–3.35 Å, 6 Hf at 3.28–3.69 Å
   Si (0.257, 0.750, 0.860): 4 W at 2.51–2.67 Å, 5 Hf at 2.70–2.90 Å
   W (0.134, 0.750, 0.560): 4 Si at 2.51–2.67 Å, 4 W at 2.73–3.51 Å, 6 Hf at 2.97–3.35 Å

B) Amm2, 50.0 Å³ per formula unit, energy above the lowest 89.8 kJ/mol; a = 8.513 Å, b = 5.253 Å, c = 8.939 Å
   Hf (0.314, 0.000, 0.336): 7 Si at 3.02–3.13 Å, 5 W at 3.04–3.08 Å, 4 Hf at 3.15–3.21 Å
   Hf (0.189, 0.000, 0.667): 5 Si at 2.94–3.10 Å, 7 W at 3.02–3.09 Å, 4 Hf at 3.15–3.21 Å
   Si (0.245, 0.000, 0.991): 4 W at 2.54–2.60 Å, 6 Hf at 2.94–3.13 Å
   Si (0.500, 0.231, 0.589): 1 Si at 2.43 Å, 2 W at 2.59–2.60 Å, 6 Hf at 3.00–3.06 Å
   W (0.500, 0.000, 0.845): 6 Si at 2.54–2.60 Å, 6 Hf at 3.07–3.09 Å
   W (0.000, 0.756, 0.411): 4 W at 2.55–2.69 Å, 2 Si at 2.58 Å, 6 Hf at 3.02–3.08 Å
   W (0.000, 0.000, 0.165): 4 W at 2.55–2.64 Å, 2 Si at 2.60 Å, 6 Hf at 3.08 Å